Relaxed crystal structures (computed, ±0.03 eV/atom)

K2Mg2Mo3O12
Space group P2_12_12_1 (No. 19), 228 atoms in the conventional cell
Cell: a = 10.516 Å, b = 10.526 Å, c = 31.531 Å
K ×4 at 0.3064 0.8171 0.9377; neighbours 9 O at 2.67–3.43 Å
K ×4 at 0.6811 0.3267 0.8959; neighbours 10 O at 2.70–3.50 Å
K ×4 at 0.1876 0.1897 0.7753; neighbours 8 O at 2.64–3.11 Å
K ×4 at 0.4676 0.5444 0.8148; neighbours 8 O at 2.66–3.48 Å
K ×4 at 0.0391 0.4730 0.9761; neighbours 7 O at 2.86–3.21 Å
K ×4 at 0.9231 0.9610 0.8438; neighbours 7 O at 2.72–3.25 Å
Mg ×4 at 0.6013 0.8682 0.7926; neighbours 6 O at 2.06–2.09 Å
Mg ×4 at 0.1242 0.6260 0.8663; neighbours 6 O at 2.05–2.13 Å
Mg ×4 at 0.8662 0.1024 0.9660; neighbours 6 O at 2.05–2.13 Å
Mg ×4 at 0.8560 0.3137 0.7868; neighbours 6 O at 1.99–2.14 Å
Mg ×4 at 0.3366 0.1537 0.8893; neighbours 6 O at 2.05–2.16 Å
Mg ×4 at 0.6904 0.6455 0.9501; neighbours 6 O at 2.01–2.11 Å
Mo ×4 at 0.1300 0.5226 0.7663; neighbours 4 O at 1.76 Å
Mo ×4 at 0.6155 0.9655 0.9053; neighbours 4 O at 1.76 Å
Mo ×4 at 0.3865 0.4827 0.9328; neighbours 5 O at 1.76–2.71 Å
Mo ×4 at 0.9789 0.8055 0.9569; neighbours 4 O at 1.76 Å
Mo ×4 at 0.0206 0.2950 0.8809; neighbours 4 O at 1.76 Å
Mo ×4 at 0.5296 0.1873 0.7958; neighbours 4 O at 1.74–1.77 Å
Mo ×4 at 0.8063 0.6153 0.8391; neighbours 4 O at 1.75–1.77 Å
Mo ×4 at 0.1885 0.1256 0.9920; neighbours 4 O at 1.75–1.77 Å
Mo ×4 at 0.2812 0.8830 0.8180; neighbours 4 O at 1.75–1.78 Å
O ×4 at 0.0231 0.4067 0.7849; neighbours 1 Mo at 1.76 Å, 1 Mg at 2.01 Å, 1 K at 2.88 Å
O ×4 at 0.0563 0.6444 0.7366; neighbours 1 Mo at 1.77 Å, 1 Mg at 2.14 Å, 2 K at 2.64–3.19 Å
O ×4 at 0.2178 0.5808 0.8099; neighbours 1 Mo at 1.76 Å, 1 Mg at 2.09 Å, 1 K at 2.66 Å
O ×4 at 0.2307 0.4389 0.7317; neighbours 1 Mo at 1.76 Å, 1 Mg at 2.06 Å, 2 K at 2.89–3.00 Å
O ×4 at 0.7132 0.0881 0.9255; neighbours 1 Mo at 1.77 Å, 1 Mg at 2.06 Å, 1 K at 2.70 Å
O ×4 at 0.6560 0.9379 0.8516; neighbours 1 Mo at 1.77 Å, 1 Mg at 2.08 Å, 1 K at 2.83 Å
O ×4 at 0.6281 0.8270 0.9360; neighbours 1 Mo at 1.76 Å, 1 Mg at 2.07 Å, 1 K at 3.39 Å
O ×4 at 0.4557 0.0127 0.9108; neighbours 1 Mo at 1.76 Å, 1 Mg at 2.06 Å, 1 K at 2.72 Å
O ×4 at 0.3216 0.5221 0.9832; neighbours 1 Mo at 1.78 Å, 1 Mg at 2.12 Å, 2 K at 3.02–3.43 Å
O ×4 at 0.3824 0.3203 0.9196; neighbours 1 Mo at 1.76 Å, 1 Mg at 2.05 Å, 1 K at 3.23 Å
O ×4 at 0.5403 0.5449 0.9226; neighbours 1 Mo at 1.78 Å, 1 Mg at 2.09 Å, 2 K at 2.86–3.48 Å
O ×4 at 0.2873 0.5640 0.8966; neighbours 1 Mo at 1.77 Å, 1 Mg at 2.07 Å, 2 K at 2.97–3.21 Å
O ×4 at 0.0951 0.8489 0.9942; neighbours 1 Mo at 1.76 Å, 1 Mg at 2.02 Å, 1 K at 2.87 Å
O ×4 at 0.0583 0.7024 0.9220; neighbours 1 Mo at 1.76 Å, 1 Mg at 2.05 Å, 2 K at 2.92–2.96 Å
O ×4 at 0.9265 0.9436 0.9299; neighbours 1 Mo at 1.77 Å, 1 Mg at 2.12 Å, 1 K at 2.72 Å
O ×4 at 0.8554 0.7158 0.9800; neighbours 1 Mo at 1.76 Å, 1 Mg at 2.11 Å, 2 K at 2.67–3.21 Å
O ×4 at 0.1719 0.2375 0.8670; neighbours 1 Mo at 1.76 Å, 1 Mg at 2.07 Å, 1 K at 2.94 Å
O ×4 at 0.0257 0.4625 0.8825; neighbours 1 Mo at 1.76 Å, 1 Mg at 2.07 Å, 1 K at 2.96 Å
O ×4 at 0.9072 0.2350 0.8449; neighbours 1 Mo at 1.76 Å, 1 Mg at 2.08 Å, 2 K at 2.89–3.03 Å
O ×4 at 0.9674 0.2441 0.9314; neighbours 1 Mo at 1.77 Å, 1 Mg at 2.13 Å, 2 K at 2.89–3.33 Å
O ×4 at 0.6887 0.2250 0.7872; neighbours 1 Mo at 1.74 Å, 1 Mg at 1.99 Å
O ×4 at 0.5061 0.0328 0.7749; neighbours 1 Mo at 1.77 Å, 1 Mg at 2.08 Å, 1 K at 2.85 Å
O ×4 at 0.4302 0.2954 0.7683; neighbours 1 Mo at 1.77 Å, 1 Mg at 2.09 Å, 2 K at 2.79–3.03 Å
O ×4 at 0.4973 0.2065 0.8504; neighbours 1 Mo at 1.77 Å, 1 Mg at 2.16 Å, 1 K at 2.72 Å
O ×4 at 0.7756 0.6384 0.8930; neighbours 1 Mo at 1.75 Å, 1 Mg at 2.01 Å, 1 K at 3.43 Å
O ×4 at 0.6975 0.7032 0.8079; neighbours 1 Mo at 1.77 Å, 1 Mg at 2.07 Å, 2 K at 2.89–2.95 Å
O ×4 at 0.7764 0.4554 0.8254; neighbours 1 Mo at 1.77 Å, 1 Mg at 2.10 Å, 2 K at 2.79–3.40 Å
O ×4 at 0.9627 0.6680 0.8280; neighbours 1 Mo at 1.77 Å, 1 Mg at 2.13 Å, 1 K at 3.15 Å
O ×4 at 0.2680 0.0296 0.0298; neighbours 1 Mo at 1.77 Å, 1 Mg at 2.11 Å, 2 K at 2.86–2.93 Å
O ×4 at 0.2253 0.0791 0.9396; neighbours 1 Mo at 1.77 Å, 1 Mg at 2.12 Å, 1 K at 2.89 Å
O ×4 at 0.2436 0.2801 0.0011; neighbours 1 Mo at 1.75 Å, 1 Mg at 2.07 Å, 2 K at 3.06–3.50 Å
O ×4 at 0.0240 0.1230 0.0038; neighbours 2 Mo at 1.77–2.71 Å, 1 Mg at 2.05 Å
O ×4 at 0.4281 0.8014 0.8130; neighbours 1 Mo at 1.78 Å, 1 Mg at 2.06 Å, 1 K at 2.74 Å
O ×4 at 0.1884 0.8080 0.8571; neighbours 1 Mo at 1.76 Å, 1 Mg at 2.05 Å, 2 K at 2.83–3.25 Å
O ×4 at 0.3006 0.0392 0.8364; neighbours 1 Mo at 1.75 Å, 1 Mg at 2.09 Å, 1 K at 2.76 Å
O ×4 at 0.1935 0.8951 0.7704; neighbours 1 Mo at 1.77 Å, 1 Mg at 2.06 Å, 1 K at 3.11 Å
Volume 290.8 Å³ per formula unit, formation energy -2.365 eV/atom

K10MgMo7O27
Space group Pmn2_1 (No. 31), 90 atoms in the conventional cell
Cell: a = 18.241 Å, b = 7.819 Å, c = 10.487 Å
K ×2 at 0.5000 0.6117 0.1138; neighbours 8 O at 2.53–3.05 Å
K ×4 at 0.3457 0.2413 0.0128; neighbours 9 O at 2.66–3.23 Å
K ×4 at 0.3152 0.7630 0.0243; neighbours 8 O at 2.61–3.45 Å
K ×2 at 0.0000 0.1292 0.2692; neighbours 9 O at 2.63–3.47 Å
K ×4 at 0.3220 0.5475 0.6968; neighbours 11 O at 2.61–3.54 Å
K ×4 at 0.6418 0.8778 0.3619; neighbours 10 O at 2.68–3.48 Å
Mg ×2 at 0.0000 0.7912 0.0152; neighbours 6 O at 2.02–2.18 Å
Mo ×2 at 0.5000 0.6116 0.4987; neighbours 6 O at 1.73–2.24 Å
Mo ×4 at 0.3460 0.4083 0.3465; neighbours 4 O at 1.74–1.82 Å
Mo ×2 at 0.0000 0.9354 0.6844; neighbours 4 O at 1.75–1.78 Å
Mo ×4 at 0.3323 0.0311 0.6796; neighbours 4 O at 1.76–1.78 Å
Mo ×2 at 0.0000 0.6049 0.3264; neighbours 4 O at 1.73–1.81 Å
O ×4 at 0.0778 0.5010 0.3900; neighbours 1 Mo at 1.77 Å, 5 K at 2.75–3.47 Å
O ×4 at 0.0786 0.0445 0.6281; neighbours 1 Mo at 1.77 Å, 4 K at 2.68–3.05 Å
O ×4 at 0.7892 0.7871 0.2454; neighbours 1 Mo at 1.77 Å, 4 K at 2.73–3.04 Å
O ×4 at 0.3551 0.5386 0.2108; neighbours 1 Mo at 1.76 Å, 5 K at 2.73–3.30 Å
O ×4 at 0.3522 0.8831 0.8013; neighbours 1 Mo at 1.76 Å, 3 K at 2.61–2.90 Å
O ×4 at 0.4158 0.0920 0.6044; neighbours 1 Mo at 1.78 Å, 1 Mg at 2.02 Å, 2 K at 2.89–3.22 Å
O ×2 at 0.5000 0.6979 0.3466; neighbours 1 Mo at 1.73 Å, 3 K at 2.53–2.95 Å
O ×4 at 0.7753 0.5087 0.9429; neighbours 1 Mo at 1.76 Å, 5 K at 2.72–3.48 Å
O ×4 at 0.8202 0.7943 0.7960; neighbours 1 Mo at 1.74 Å, 4 K at 2.74–3.45 Å
O ×2 at 0.5000 0.0666 0.3543; neighbours 1 Mo at 1.78 Å, 1 Mg at 2.02 Å, 2 K at 2.98 Å
O ×4 at 0.7271 0.9446 0.5638; neighbours 1 Mo at 1.76 Å, 4 K at 2.66–3.52 Å
O ×4 at 0.9243 0.2920 0.0708; neighbours 1 Mo at 1.75 Å, 3 K at 2.61–2.83 Å
O ×2 at 0.0000 0.7234 0.6307; neighbours 1 Mo at 1.75 Å, 3 K at 2.63–3.09 Å
O ×2 at 0.0000 0.5847 0.1544; neighbours 2 Mo at 1.81–2.24 Å, 1 Mg at 2.18 Å, 2 K at 3.44 Å
O ×4 at 0.9301 0.6008 0.9391; neighbours 2 Mo at 1.82–2.19 Å, 1 Mg at 2.12 Å, 1 K at 3.54 Å
O ×2 at 0.0000 0.8193 0.3680; neighbours 1 Mo at 1.73 Å, 3 K at 2.63–3.23 Å
Volume 747.9 Å³ per formula unit, formation energy -2.245 eV/atom

K2Mg2Mo3O12
Space group P2_1/c (No. 14), 76 atoms in the conventional cell
Cell: a = 6.971 Å, b = 8.956 Å, c = 20.273 Å, β = 108.85 °
K ×4 at 0.7022 0.5323 0.4030; neighbours 7 O at 2.74–3.07 Å
K ×4 at 0.1023 0.6281 0.2870; neighbours 7 O at 2.62–3.24 Å
Mg ×4 at 0.5667 0.9133 0.4400; neighbours 6 O at 2.03–2.26 Å
Mg ×4 at 0.2285 0.6423 0.1350; neighbours 6 O at 2.02–2.18 Å
Mo ×4 at 0.6986 0.7310 0.1001; neighbours 4 O at 1.73–1.80 Å
Mo ×4 at 0.5527 0.8246 0.2745; neighbours 4 O at 1.73–1.79 Å
Mo ×4 at 0.0862 0.8422 0.4654; neighbours 5 O at 1.71–2.57 Å
O ×4 at 0.5154 0.2889 0.1488; neighbours 1 Mo at 1.79 Å, 1 Mg at 2.04 Å, 2 K at 2.77–2.94 Å
O ×4 at 0.6813 0.9976 0.2840; neighbours 1 Mo at 1.77 Å, 1 Mg at 2.02 Å, 1 K at 2.67 Å
O ×4 at 0.6679 0.3200 0.3008; neighbours 1 Mo at 1.78 Å, 1 Mg at 2.04 Å, 2 K at 2.77–3.24 Å
O ×4 at 0.7146 0.6833 0.2686; neighbours 1 Mo at 1.73 Å, 2 K at 2.65–3.07 Å
O ×4 at 0.9440 0.6604 0.1435; neighbours 1 Mo at 1.77 Å, 1 Mg at 2.05 Å, 1 K at 2.77 Å
O ×4 at 0.1289 0.7613 0.0427; neighbours 1 Mo at 1.76 Å, 1 Mg at 2.07 Å, 1 K at 2.77 Å
O ×4 at 0.0402 0.7060 0.4030; neighbours 1 Mo at 1.71 Å, 2 K at 2.62–2.82 Å
O ×4 at 0.6756 0.9047 0.1342; neighbours 1 Mo at 1.73 Å, 2 K at 2.71–2.74 Å
O ×4 at 0.6916 0.4413 0.0356; neighbours 1 Mo at 1.79 Å, 2 Mg at 2.03–2.26 Å
O ×4 at 0.5019 0.6140 0.1121; neighbours 1 Mo at 1.80 Å, 2 Mg at 2.06–2.12 Å
O ×4 at 0.6584 0.7569 0.0097; neighbours 1 Mo at 1.78 Å, 1 Mg at 2.04 Å, 1 K at 2.96 Å
O ×4 at 0.8578 0.9587 0.4390; neighbours 2 Mo at 1.83–2.57 Å, 2 Mg at 2.08–2.18 Å
Volume 299.5 Å³ per formula unit, formation energy -2.379 eV/atom